## Relaxed crystal structures (computed, machine-learned potential, ±3 kJ/mol per atom)

Zn3Mn2Si3O12
Space group C2/c (No. 15), 160 atoms in the conventional cell
Cell: a = 11.752 Å, b = 16.236 Å, c = 10.041 Å, β = 124.18 °
Mn ×4 at 0.5000 0.0000 0.0000
Mn ×4 at 0.0000 0.0000 0.5000
Mn ×4 at 0.7500 0.7500 0.5000
Mn ×4 at 0.7500 0.2500 0.5000
Zn ×8 at 0.4298 0.8072 0.3658
Zn ×8 at 0.8053 0.9359 0.1109
Zn ×4 at 0.5000 0.6246 0.2500
Zn ×4 at 0.0000 0.6223 0.2500
Si ×8 at 0.7560 0.3739 0.7592
Si ×8 at 0.9551 0.8184 0.3929
Si ×8 at 0.8117 0.4362 0.1326
O ×8 at 0.7267 0.8490 0.8871
O ×8 at 0.8738 0.4879 0.5875
O ×8 at 0.8676 0.4331 0.3233
O ×8 at 0.5839 0.8999 0.6096
O ×8 at 0.4408 0.7022 0.0442
O ×8 at 0.7008 0.7074 0.3011
O ×8 at 0.0265 0.9076 0.4046
O ×8 at 0.6467 0.5552 0.2365
O ×8 at 0.6385 0.8445 0.3832
O ×8 at 0.8524 0.0511 0.9909
O ×8 at 0.4414 0.7599 0.5763
O ×8 at 0.6847 0.3240 0.2875
Volume 198.1 Å³ per formula unit, formation energy −4640 kJ/mol

Y2Br3
Space group C2/m (No. 12), 20 atoms in the conventional cell
Cell: a = 16.248 Å, b = 3.876 Å, c = 10.634 Å, β = 119.66 °
Y ×4 at 0.0817 0.0000 0.9533
Y ×4 at 0.8661 0.5000 0.7140
Br ×4 at 0.6593 0.5000 0.5101
Br ×4 at 0.7727 0.5000 0.8807
Br ×4 at 0.0473 0.5000 0.7324
Volume 145.5 Å³ per formula unit, formation energy −853 kJ/mol

CuFeO2
Space group P6_3/mmc (No. 194), 8 atoms in the conventional cell
Cell: a = 3.016 Å, c = 11.410 Å
Fe ×2 at 0.0000 0.0000 0.0000
Cu ×2 at 0.3333 0.6667 0.2500
O ×4 at 0.6667 0.3333 0.9106
Volume 45.0 Å³ per formula unit, formation energy −507 kJ/mol

* * *

## Relaxed crystal structure (±5 kJ/mol per atom)

### NdIr3
Space group Pm-3m (No. 221), 4 atoms in the conventional cell
Cell: a = 4.057 Å
Nd ×1; neighbours 12 Ir at 2.87 Å, 6 Nd at 4.06 Å
Ir ×3; neighbours 4 Nd at 2.87 Å, 8 Ir at 2.87 Å
Volume 66.8 Å³ per formula unit, formation energy -87 kJ/mol